## Relaxed crystal structures (computed, machine-learned potential, ±0.05 eV per atom)

La4Zr8Ni15As16
Space group Pm (No. 6), 43 atoms in the conventional cell
Cell: a = 9.364 Å, b = 3.933 Å, c = 19.544 Å, β = 97.69 °
La ×1 at 0.3697 0.5000 0.6258
La ×1 at 0.3591 0.5000 0.1214
La ×1 at 0.6181 0.0000 0.8709
La ×1 at 0.6387 0.0000 0.3785
Zr ×1 at 0.1216 0.5000 0.9473
Zr ×1 at 0.1302 0.5000 0.4475
Zr ×1 at 0.8789 0.0000 0.5541
Zr ×1 at 0.8654 0.0000 0.0503
Zr ×1 at 0.1568 0.5000 0.7756
Zr ×1 at 0.1397 0.5000 0.2722
Zr ×1 at 0.8640 0.0000 0.7272
Zr ×1 at 0.8566 0.0000 0.2270
Ni ×1 at 0.8875 0.5000 0.8384
Ni ×1 at 0.8850 0.5000 0.3404
Ni ×1 at 0.1214 0.0000 0.6609
Ni ×1 at 0.1110 0.0000 0.1597
Ni ×1 at 0.6125 0.5000 0.5091
Ni ×1 at 0.6056 0.5000 0.0101
Ni ×1 at 0.3836 0.0000 0.9920
Ni ×1 at 0.3939 0.0000 0.4905
Ni ×1 at 0.7160 0.5000 0.6375
Ni ×1 at 0.7062 0.5000 0.1387
Ni ×1 at 0.2864 0.0000 0.8641
Ni ×1 at 0.2906 0.0000 0.3618
Ni ×1 at 0.4326 0.5000 0.2954
Ni ×1 at 0.5731 0.0000 0.7035
Ni ×1 at 0.5641 0.0000 0.2043
As ×1 at 0.9781 0.5000 0.6514
As ×1 at 0.9655 0.5000 0.1484
As ×1 at 0.0291 0.0000 0.8505
As ×1 at 0.0305 0.0000 0.3508
As ×1 at 0.8223 0.5000 0.9542
As ×1 at 0.8365 0.5000 0.4589
As ×1 at 0.1736 0.0000 0.5430
As ×1 at 0.1599 0.0000 0.0420
As ×1 at 0.6714 0.5000 0.7584
As ×1 at 0.6679 0.5000 0.2600
As ×1 at 0.3386 0.0000 0.7439
As ×1 at 0.3287 0.0000 0.2400
As ×1 at 0.3996 0.5000 0.9178
As ×1 at 0.4083 0.5000 0.4175
As ×1 at 0.5981 0.0000 0.5817
As ×1 at 0.5891 0.0000 0.0821
Volume 713.4 Å³ per formula unit, formation energy -45.00 eV per formula unit

Ba2NdReO6
Space group C2/m (No. 12), 20 atoms in the conventional cell
Cell: a = 10.356 Å, b = 5.977 Å, c = 6.028 Å, β = 125.41 °
Ba ×4 at 0.7512 0.0000 0.7532
Nd ×2 at 0.0000 0.0000 0.5000
Re ×2 at 0.0000 0.5000 0.0000
O ×4 at 0.7702 0.5000 0.7244
O ×8 at 0.0239 0.2679 0.7937
Volume 152.0 Å³ per formula unit, formation energy -28.61 eV per formula unit

Yb3V
Space group Pm-3m (No. 221), 4 atoms in the conventional cell
Cell: a = 4.893 Å
Yb ×3 at 0.5000 0.0000 0.0000
V ×1 at 0.5000 0.5000 0.5000
Volume 117.2 Å³ per formula unit, formation energy 1.93 eV per formula unit

NaYSn
Space group F-43m (No. 216), 12 atoms in the conventional cell
Cell: a = 7.197 Å
Na ×4 at 0.5000 0.5000 0.5000
Y ×4 at 0.2500 0.2500 0.2500
Sn ×4 at 0.0000 0.5000 0.5000
Volume 93.2 Å³ per formula unit, formation energy -0.14 eV per formula unit

* * *

Y2Ni2Al
Space group Immm (No. 71), 10 atoms in the conventional cell
Cell: a = 4.160 Å, b = 5.397 Å, c = 8.364 Å
Y ×4 at 0.5000 0.5000 0.7018; neighbours 6 Ni at 2.88–2.96 Å, 4 Al at 3.18–3.25 Å, 7 Y at 3.38–4.16 Å
Al ×2 at 0.5000 0.0000 0.5000; neighbours 4 Ni at 2.53 Å, 8 Y at 3.18–3.25 Å
Ni ×4 at 0.0000 0.2658 0.5000; neighbours 2 Al at 2.53 Å, 2 Ni at 2.53–2.87 Å, 6 Y at 2.88–2.96 Å
Volume 93.9 Å³ per formula unit, formation energy -2.72 eV per formula unit

LiMnF3
Space group P6_3/mmc (No. 194), 10 atoms in the conventional cell
Cell: a = 5.764 Å, c = 5.787 Å
Li ×2 at 0.6667 0.3333 0.2500; neighbours 3 F at 1.78 Å
Mn ×2 at 0.0000 0.0000 0.5000; neighbours 6 F at 2.12 Å
F ×6 at 0.8451 0.6902 0.2500; neighbours 1 Li at 1.78 Å, 2 Mn at 2.12 Å
Volume 83.3 Å³ per formula unit, formation energy -14.71 eV per formula unit

EuBi2
Space group Cmcm (No. 63), 12 atoms in the conventional cell
Cell: a = 4.799 Å, b = 17.294 Å, c = 4.513 Å
Eu ×4 at 0.5000 0.1015 0.7500; neighbours 10 Bi at 3.36–3.72 Å, 6 Eu at 4.17–4.80 Å
Bi ×4 at 0.5000 0.4368 0.7500; neighbours 2 Bi at 3.14 Å, 6 Eu at 3.36–3.72 Å
Bi ×4 at 0.0000 0.2454 0.7500; neighbours 4 Bi at 3.30 Å, 4 Eu at 3.46–3.48 Å
Volume 93.6 Å³ per formula unit, formation energy -2.33 eV per formula unit